Crystal structures (calculated, ±0.03 eV/atom)

### Li5MnO3F
Space group P2_1/m (No. 11), 40 atoms in the conventional cell
Cell: a = 4.649 Å, b = 9.448 Å, c = 9.230 Å, β = 102.20 °
Li ×2 at 0.4730 0.7500 0.1060; neighbours 2 O at 1.91 Å, 2 F at 2.18 Å
Li ×2 at 0.9873 0.2500 0.6072; neighbours 2 O at 1.92 Å, 2 F at 2.06 Å
Li ×4 at 0.5053 0.9649 0.3799; neighbours 3 O at 1.91–1.94 Å, 1 F at 1.96 Å
Li ×4 at 0.9907 0.4698 0.8778; neighbours 3 O at 1.87–2.02 Å, 1 F at 1.96 Å
Li ×4 at 0.4955 0.0340 0.1208; neighbours 3 O at 1.88–1.93 Å, 1 F at 2.03 Å
Li ×4 at 0.9824 0.5355 0.6179; neighbours 3 O at 1.91–1.94 Å, 1 F at 2.00 Å
Mn ×2 at 0.5221 0.2500 0.3738; neighbours 4 O at 1.92–1.95 Å
Mn ×2 at 0.0411 0.7500 0.8603; neighbours 4 O at 2.04–2.13 Å
O ×4 at 0.2728 0.1050 0.2601; neighbours 4 Li at 1.91–2.02 Å, 2 Mn at 1.95–2.13 Å
O ×4 at 0.2530 0.5981 0.0007; neighbours 5 Li at 1.87–1.91 Å, 1 Mn at 2.04 Å
O ×4 at 0.7469 0.1066 0.4943; neighbours 5 Li at 1.91–1.94 Å, 1 Mn at 1.92 Å
F ×4 at 0.7626 0.8950 0.2529; neighbours 6 Li at 1.96–2.18 Å
Volume 99.1 Å³ per formula unit, formation energy −2.216 eV/atom

### Li5MnO3F
Space group Pnma (No. 62), 40 atoms in the conventional cell
Cell: a = 9.317 Å, b = 6.881 Å, c = 6.237 Å
Li ×8 at 0.6167 0.4255 0.5008; neighbours 3 O at 1.87–1.95 Å
Li ×8 at 0.6238 0.4587 0.0062; neighbours 1 F at 1.91 Å, 3 O at 1.94–2.24 Å
Li ×4 at 0.8903 0.2500 0.7435; neighbours 3 O at 1.88–1.97 Å, 1 F at 1.97 Å
Mn ×4 at 0.9011 0.2500 0.2555; neighbours 3 O at 1.96–1.99 Å, 1 F at 2.12 Å
O ×8 at 0.0022 0.5043 0.2455; neighbours 5 Li at 1.94–2.02 Å, 1 Mn at 1.99 Å
O ×4 at 0.7696 0.2500 0.5014; neighbours 5 Li at 1.87–2.24 Å, 1 Mn at 1.96 Å
F ×4 at 0.2578 0.2500 0.5094; neighbours 3 Li at 1.91–1.97 Å, 1 Mn at 2.12 Å
Volume 100.0 Å³ per formula unit, formation energy −2.182 eV/atom

### LiMn3O4F2
Space group P1 (No. 1), 10 atoms in the conventional cell
Cell: a = 4.983 Å, b = 5.092 Å, c = 5.101 Å, α = 70.63 °, β = 72.79 °, γ = 78.32 °
Li ×1 at 0.5624 0.7821 0.3539; neighbours 2 F at 1.76–2.10 Å, 3 O at 1.99–2.05 Å
Mn ×1 at 0.4885 0.1719 0.6848; neighbours 4 O at 1.92–1.97 Å, 2 F at 2.08–2.30 Å
Mn ×1 at 0.0450 0.2588 0.3491; neighbours 4 O at 1.79–1.87 Å, 1 F at 1.98 Å
Mn ×1 at 0.9798 0.6560 0.7219; neighbours 2 F at 2.03–2.18 Å, 4 O at 2.08–2.30 Å
O ×1 at 0.7592 0.4301 0.5909; neighbours 3 Mn at 1.87–2.11 Å, 1 Li at 2.05 Å
O ×1 at 0.2025 0.3189 0.9638; neighbours 3 Mn at 1.83–2.08 Å
O ×1 at 0.2412 0.9880 0.5803; neighbours 3 Mn at 1.82–2.14 Å, 1 Li at 2.01 Å
O ×1 at 0.7862 0.0326 0.4093; neighbours 3 Mn at 1.79–2.30 Å, 1 Li at 1.99 Å
F ×1 at 0.6585 0.8384 0.9792; neighbours 1 Li at 1.76 Å, 2 Mn at 2.03–2.08 Å
F ×1 at 0.2766 0.5232 0.3667; neighbours 3 Mn at 1.98–2.30 Å, 1 Li at 2.10 Å
Volume 115.8 Å³ per formula unit, formation energy −2.197 eV/atom


Li3Mn3O3F5
Space group Cm (No. 8), 28 atoms in the conventional cell
Cell: a = 10.592 Å, b = 5.710 Å, c = 5.941 Å, β = 122.69 °
Li ×2 at 0.8920 0.5000 0.6465; neighbours 4 F at 1.94–2.01 Å, 1 O at 2.04 Å
Li ×2 at 0.7396 0.0000 0.2513; neighbours 2 F at 1.89 Å, 2 O at 2.00–2.05 Å
Li ×2 at 0.5015 0.5000 0.9696; neighbours 3 F at 1.87–2.16 Å, 1 O at 1.94 Å
Mn ×2 at 0.8734 0.5000 0.1268; neighbours 4 F at 2.09–2.12 Å, 2 O at 2.11–2.13 Å
Mn ×4 at 0.6256 0.7584 0.6345; neighbours 3 O at 1.87–1.91 Å, 3 F at 2.02–2.22 Å, 1 Mn at 2.76 Å
O ×2 at 0.6393 0.5000 0.8497; neighbours 3 Mn at 1.91–2.11 Å, 1 Li at 1.94 Å
O ×2 at 0.6101 0.0000 0.4025; neighbours 3 Mn at 1.89–2.13 Å, 1 Li at 2.00 Å
O ×2 at 0.6205 0.0000 0.8408; neighbours 2 Mn at 1.87 Å, 2 Li at 2.04 Å
F ×2 at 0.6252 0.5000 0.4019; neighbours 2 Mn at 2.02 Å, 1 Li at 2.16 Å
F ×4 at 0.8760 0.2533 0.3904; neighbours 2 Li at 1.89–2.01 Å, 2 Mn at 2.09–2.22 Å
F ×4 at 0.8726 0.7415 0.8556; neighbours 2 Li at 1.87–1.94 Å, 2 Mn at 2.12–2.21 Å
Volume 151.2 Å³ per formula unit, formation energy -2.656 eV/atom

---

Li2MnO2F
Space group P1 (No. 1), 24 atoms in the conventional cell
Cell: a = 5.005 Å, b = 5.094 Å, c = 9.645 Å, α = 96.21 °, β = 93.01 °, γ = 119.26 °
Li ×1 at 0.1345 0.3266 0.0028; neighbours 4 O at 2.02–2.23 Å, 2 F at 2.06–2.17 Å
Li ×1 at 0.3176 0.1528 0.5039; neighbours 4 O at 1.98–2.23 Å, 2 F at 2.08–2.13 Å
Li ×1 at 0.5009 0.0029 0.0032; neighbours 2 F at 1.98–2.02 Å, 4 O at 2.04–2.18 Å
Li ×1 at 0.7608 0.2349 0.7492; neighbours 4 O at 1.95–2.17 Å, 2 F at 2.09–2.19 Å
Li ×1 at 0.2146 0.7243 0.2437; neighbours 4 O at 1.97–2.12 Å, 2 F at 2.05–2.34 Å
Li ×1 at 0.0404 0.5199 0.4987; neighbours 4 O at 1.98–2.28 Å, 2 F at 2.13–2.19 Å
Li ×1 at 0.6402 0.8209 0.4933; neighbours 2 F at 1.95–2.12 Å, 4 O at 1.97–2.44 Å
Li ×1 at 0.8527 0.6759 0.9918; neighbours 4 O at 1.99–2.34 Å, 2 F at 1.99–2.15 Å
Mn ×1 at 0.4122 0.5979 0.7514; neighbours 4 O at 1.89–2.07 Å, 2 F at 2.04–2.24 Å, 1 Mn at 2.81 Å
Mn ×1 at 0.0954 0.9253 0.7492; neighbours 4 O at 1.89–1.95 Å, 2 F at 2.19 Å, 1 Mn at 2.81 Å
Mn ×1 at 0.9353 0.0902 0.2517; neighbours 4 O at 1.87–2.06 Å, 2 F at 2.02–2.27 Å, 1 Mn at 2.80 Å
Mn ×1 at 0.5768 0.4185 0.2505; neighbours 4 O at 1.88–1.96 Å, 2 F at 2.18–2.21 Å, 1 Mn at 2.80 Å
O ×1 at 0.0849 0.2273 0.6482; neighbours 2 Mn at 1.91–1.93 Å, 4 Li at 1.95–2.44 Å
O ×1 at 0.2180 0.0687 0.1379; neighbours 2 Mn at 1.87–1.96 Å, 4 Li at 2.09–2.21 Å
O ×1 at 0.1414 0.6530 0.8639; neighbours 2 Mn at 1.89–1.95 Å, 4 Li at 1.99–2.23 Å
O ×1 at 0.3104 0.4582 0.3711; neighbours 2 Mn at 1.88–2.06 Å, 4 Li at 1.97–2.13 Å
O ×1 at 0.3599 0.8811 0.6276; neighbours 2 Mn at 1.89–2.07 Å, 4 Li at 1.98–2.10 Å
O ×1 at 0.8521 0.3436 0.1411; neighbours 2 Mn at 1.93 Å, 4 Li at 2.00–2.34 Å
O ×1 at 0.7856 0.9272 0.8593; neighbours 2 Mn at 1.93 Å, 4 Li at 2.03–2.18 Å
O ×1 at 0.9234 0.7848 0.3545; neighbours 2 Mn at 1.91–1.94 Å, 4 Li at 1.97–2.28 Å
F ×1 at 0.4858 0.3042 0.8875; neighbours 4 Li at 1.99–2.17 Å, 2 Mn at 2.19–2.24 Å
F ×1 at 0.6490 0.1251 0.3833; neighbours 4 Li at 1.95–2.34 Å, 2 Mn at 2.02–2.21 Å
F ×1 at 0.6913 0.5334 0.6225; neighbours 2 Mn at 2.04–2.20 Å, 4 Li at 2.08–2.19 Å
F ×1 at 0.5170 0.7033 0.1136; neighbours 4 Li at 1.98–2.15 Å, 2 Mn at 2.18–2.27 Å
Volume 52.9 Å³ per formula unit, formation energy -2.427 eV/atom

---

Li2MnOF2
Space group Cmcm (No. 63), 24 atoms in the conventional cell
Cell: a = 10.599 Å, b = 5.803 Å, c = 4.114 Å
Li ×8 at 0.6685 0.3331 0.2500; neighbours 4 F at 1.89–2.06 Å, 1 O at 1.97 Å
Mn ×4 at 0.0000 0.3285 0.2500; neighbours 3 O at 2.06–2.11 Å, 2 F at 2.16 Å
O ×4 at 0.5000 0.8084 0.7500; neighbours 2 Li at 1.97 Å, 3 Mn at 2.06–2.11 Å
F ×8 at 0.6808 0.6583 0.2500; neighbours 4 Li at 1.89–2.06 Å, 1 Mn at 2.16 Å
Volume 63.3 Å³ per formula unit, formation energy -2.707 eV/atom

---

Li6MnO3F3
Space group P1 (No. 1), 26 atoms in the conventional cell
Cell: a = 5.125 Å, b = 6.318 Å, c = 7.862 Å, α = 89.64 °, β = 88.02 °, γ = 75.27 °
Li ×1 at 0.9233 0.9460 0.6549; neighbours 2 O at 1.88–1.90 Å, 2 F at 1.97–2.08 Å
Li ×1 at 0.5715 0.8121 0.9008; neighbours 2 F at 1.86–1.92 Å, 2 O at 1.96–2.03 Å
Li ×1 at 0.4125 0.6859 0.6045; neighbours 3 O at 1.90–2.25 Å, 2 F at 1.94–2.05 Å
Li ×1 at 0.7252 0.8375 0.2498; neighbours 3 O at 1.87–2.02 Å, 1 F at 1.95 Å
Li ×1 at 0.6508 0.3367 0.7181; neighbours 2 F at 1.84–2.05 Å, 2 O at 1.86–1.90 Å
Li ×1 at 0.9126 0.4414 0.1522; neighbours 3 O at 1.96–2.22 Å, 2 F at 1.96–1.99 Å
Li ×1 at 0.0911 0.5850 0.8448; neighbours 3 O at 1.92–2.09 Å, 2 F at 1.98–2.17 Å
Li ×1 at 0.3466 0.6546 0.2723; neighbours 3 F at 1.87–1.92 Å, 1 O at 1.89 Å
Li ×1 at 0.2425 0.1632 0.7335; neighbours 3 O at 1.90–2.16 Å, 2 F at 1.91–2.14 Å
Li ×1 at 0.6064 0.3073 0.3960; neighbours 4 O at 1.91–2.37 Å, 1 F at 2.04 Å
Li ×1 at 0.4433 0.1866 0.0969; neighbours 4 F at 1.89–2.23 Å, 1 O at 1.91 Å
Li ×1 at 0.0695 0.0624 0.3485; neighbours 2 O at 1.88–1.90 Å, 2 F at 1.94–1.98 Å
Mn ×1 at 0.9979 0.9802 0.0048; neighbours 3 O at 1.83–1.90 Å, 3 F at 2.06–2.26 Å
Mn ×1 at 0.9975 0.4821 0.5031; neighbours 3 O at 1.85–1.89 Å, 3 F at 2.08–2.24 Å
O ×1 at 0.2110 0.8656 0.8080; neighbours 1 Mn at 1.90 Å, 5 Li at 1.90–2.06 Å
O ×1 at 0.9011 0.7242 0.0461; neighbours 1 Mn at 1.83 Å, 4 Li at 1.87–2.03 Å
O ×1 at 0.9249 0.2149 0.5519; neighbours 1 Mn at 1.85 Å, 5 Li at 1.88–2.16 Å
O ×1 at 0.6875 0.5851 0.3739; neighbours 1 Mn at 1.89 Å, 5 Li at 1.89–2.25 Å
O ×1 at 0.3061 0.4210 0.6332; neighbours 5 Li at 1.86–2.37 Å, 1 Mn at 1.87 Å
O ×1 at 0.7922 0.1312 0.1918; neighbours 5 Li at 1.88–2.22 Å, 1 Mn at 1.89 Å
F ×1 at 0.7478 0.6324 0.7243; neighbours 4 Li at 1.86–2.05 Å, 1 Mn at 2.19 Å
F ×1 at 0.6339 0.0905 0.8406; neighbours 5 Li at 1.84–2.23 Å, 1 Mn at 2.26 Å
F ×1 at 0.3527 0.9258 0.1769; neighbours 4 Li at 1.87–1.98 Å, 1 Mn at 2.26 Å
F ×1 at 0.0888 0.7781 0.4507; neighbours 4 Li at 1.92–2.05 Å, 1 Mn at 2.08 Å
F ×1 at 0.1060 0.2676 0.9555; neighbours 4 Li at 1.91–2.17 Å, 1 Mn at 2.06 Å
F ×1 at 0.2572 0.3827 0.2668; neighbours 4 Li at 1.89–2.04 Å, 1 Mn at 2.24 Å
Volume 123.0 Å³ per formula unit, formation energy -2.522 eV/atom